Relaxed crystal structure (computed, from a machine-learned potential, ±3 kJ/mol per atom)

Mg14AlBO16
Space group Pmm2 (No. 25), 32 atoms in the conventional cell
Cell: a = 8.437 Å, b = 8.438 Å, c = 4.141 Å
Mg ×1 at 0.5000 0.5000 0.9941; neighbours 6 O at 2.05–2.21 Å
Mg ×1 at 0.0000 0.5000 0.9953; neighbours 6 O at 1.95–2.17 Å
Mg ×2 at 0.2447 0.0000 0.4911; neighbours 6 O at 2.08–2.21 Å
Mg ×2 at 0.2478 0.5000 0.4943; neighbours 6 O at 2.07–2.14 Å
Mg ×2 at 0.5000 0.7508 0.4941; neighbours 6 O at 2.07–2.12 Å
Mg ×2 at 0.0000 0.7489 0.4947; neighbours 6 O at 2.07–2.26 Å
Mg ×4 at 0.2446 0.7521 0.9944; neighbours 6 O at 2.07–2.16 Å
Al ×1 at 0.5000 0.0000 0.9951; neighbours 6 O at 1.80–2.09 Å
B ×1 at 0.0000 0.0000 0.0002; neighbours 1 O at 1.32 Å
O ×2 at 0.5000 0.7619 0.9939; neighbours 1 Al at 2.01 Å, 5 Mg at 2.07–2.21 Å
O ×2 at 0.0000 0.7307 0.9961; neighbours 5 Mg at 1.95–2.08 Å
O ×4 at 0.2482 0.7540 0.4938; neighbours 6 Mg at 2.07–2.14 Å
O ×1 at 0.5000 0.0000 0.4911; neighbours 2 Al at 2.05–2.09 Å, 4 Mg at 2.10–2.15 Å
O ×1 at 0.0000 0.0000 0.6814; neighbours 1 B at 1.32 Å, 4 Mg at 2.21–2.26 Å
O ×1 at 0.5000 0.5000 0.4942; neighbours 6 Mg at 2.07–2.13 Å
O ×1 at 0.0000 0.5000 0.4953; neighbours 6 Mg at 2.07–2.10 Å
O ×2 at 0.2868 0.0000 0.9918; neighbours 1 Al at 1.80 Å, 4 Mg at 2.10–2.12 Å
O ×2 at 0.2573 0.5000 0.9942; neighbours 6 Mg at 2.05–2.17 Å
Volume 294.8 Å³ per formula unit, formation energy -9067 kJ/mol